# Mixtures of solids and their lowest-energy products at 0 K (computed, machine-learned potential)

3 PbCl4 + 4 Dy → 3 Pb + 4 DyCl3   -31.22 ± 0.4 eV
Ta2O5 + MnO → MnTa2O6   -0.74 ± 0.15 eV

---

3 PbCl2 + 2 Pm = 3 Pb + 2 PmCl3   -8.96 ± 0.2 eV
LaI3 + HfI4: no products of lower energy found
BI3 + 3 Li = B + 3 LiI   -8.05 ± 0.14 eV
AsCl5 + GeCl4: no products of lower energy found
Ho2O3 + K2O = 2 KHoO2   -1.42 ± 0.13 eV
3 Np2Se5 + 10 Er = Np + 10 ErSe + 5 NpSe   -26.82 ± 1.2 eV

---

# PbHClO polymorphs (±0.6 kcal/mol)

a) C2/m, 68.0 Å³ per formula unit, energy above the lowest 0.0 kcal/mol
   H: 1 O at 0.97 Å
   Pb: 3 O at 2.38–2.41 Å, 5 Cl at 2.97–3.40 Å
   Cl: 5 Pb at 2.97–3.40 Å
   O: 1 H at 0.97 Å, 3 Pb at 2.38–2.41 Å
b) Pnma, 67.5 Å³ per formula unit, energy above the lowest 0.0 kcal/mol
   H: 1 O at 0.97 Å
   Pb: 3 O at 2.39–2.41 Å, 5 Cl at 3.00–3.31 Å
   Cl: 5 Pb at 3.00–3.31 Å
   O: 1 H at 0.97 Å, 3 Pb at 2.39–2.41 Å

---

# Mixtures of solids and their lowest-energy products at 0 K

3 PbCl4 + 2 Ru = 3 PbCl2 + 2 RuCl3   -5.71 ± 0.3 eV
RhF3 + Pt: no products of lower energy found
KI + GaI3 = KGaI4   -0.31 ± 0.04 eV
HoI3 + SbI3: no products of lower energy found
4 Eu2S3 + 2 PdS2 = Eu3S4 + 5 EuS2 + 2 PdS   -0.53 ± 0.6 eV
PI3 + AsI3: no products of lower energy found

---

# Pb3Cl4O2F polymorphs (±6 kJ/mol)

a) P2_1/c, 219.1 Å³ per formula unit, relative energy 60.7 kJ/mol
   Pb: 1 to 2 F at 2.50–2.57 Å, 5 to 6 Cl at 2.79–3.17 Å, 1 to 3 O at 2.27–3.06 Å
   Cl: 4 Pb at 2.79–3.17 Å
   O: 2 to 3 Pb at 2.27–3.06 Å
   F: 4 Pb at 2.50–2.57 Å
b) P1, 226.5 Å³ per formula unit, relative energy 0.0 kJ/mol
   Pb: 1 to 2 F at 2.33–2.80 Å, 3 to 6 Cl at 2.52–3.48 Å, 0 to 3 O at 2.07–3.06 Å
   Cl: 3 to 4 Pb at 2.52–3.48 Å
   O: 1 to 3 Pb at 2.07–3.06 Å
   F: 4 Pb at 2.33–2.80 Å

---

# Na3Pb2S3ClO12 polymorphs (±3 kcal/mol)

a) P2_1/m, 290.2 Å³ per formula unit, relative energy 1.5 kcal/mol; a = 9.703 Å, b = 7.005 Å, c = 9.811 Å, β = 119.5 °
   Na: 5 to 9 O at 2.28–2.95 Å, 0 to 2 Cl at 3.04 Å
   Pb: 5 to 6 O at 2.41–2.94 Å, 2 Cl at 2.98–3.05 Å
   S: 4 O at 1.46–1.49 Å
   Cl: 4 Pb at 2.98–3.05 Å, 2 Na at 3.04 Å
   O: 1 S at 1.46–1.49 Å, 1 to 3 Na at 2.28–2.95 Å, 0 to 2 Pb at 2.41–2.94 Å

b) P2_1, 286.2 Å³ per formula unit, relative energy 0.0 kcal/mol; a = 9.672 Å, b = 7.029 Å, c = 16.839 Å, β = 90.4 °
   Na: 5 to 9 O at 2.27–3.04 Å, 0 to 2 Cl at 2.75–3.12 Å
   Pb: 6 to 7 O at 2.43–3.08 Å, 2 Cl at 2.92–3.10 Å
   S: 4 O at 1.46–1.50 Å
   Cl: 4 Pb at 2.92–3.10 Å, 1 to 2 Na at 2.75–3.12 Å
   O: 1 S at 1.46–1.50 Å, 0 to 3 Na at 2.27–3.04 Å, 0 to 2 Pb at 2.43–3.08 Å

---

# Mixtures of solids and their lowest-energy products at 0 K

PbCl2 + SbCl5: no products of lower energy found
La2Te3 + Nd2Te3: no products of lower energy found

---

PbCl2 + CrCl3: no products of lower energy found
TcF4 + Zr → Tc + ZrF4   -9.72 ± 0.12 eV
3 MnO + 2 Lu → 3 Mn + Lu2O3   -7.62 ± 0.16 eV
Sc2Se3 + Na2Se: no products of lower energy found